Crystal structures (computed, ±0.07 eV/atom)

Mo3H8C4N2SCl6O7
Space group P2_1/c (No. 14), 124 atoms in the conventional cell
Cell: a = 10.950 Å, b = 14.394 Å, c = 11.994 Å, β = 90.62 °
Mo ×4 at 0.6417 0.3093 0.4320; neighbours 3 O at 1.98–2.08 Å, 3 Cl at 2.39–2.50 Å
Mo ×4 at 0.7591 0.1005 0.4474; neighbours 3 O at 1.91–2.05 Å, 3 Cl at 2.35–2.50 Å
Mo ×4 at 0.9404 0.2815 0.4523; neighbours 3 O at 1.98–2.09 Å, 3 Cl at 2.42–2.50 Å
H ×4 at 0.1919 0.2529 0.2202; neighbours 1 N at 1.01 Å
H ×4 at 0.2205 0.2284 0.0814; neighbours 1 N at 1.01 Å
H ×4 at 0.4071 0.0335 0.1404; neighbours 1 N at 1.01 Å
H ×4 at 0.3642 0.1114 0.0377; neighbours 1 N at 1.01 Å
H ×4 at 0.4704 0.1374 0.6425; neighbours 1 C at 1.09 Å
H ×4 at 0.0244 0.0825 0.6762; neighbours 1 C at 1.09 Å
H ×4 at 0.8058 0.4801 0.6507; neighbours 1 C at 1.09 Å
H ×4 at 0.2215 0.1637 0.3658; neighbours 1 S at 1.34 Å
C ×4 at 0.5371 0.1579 0.5804; neighbours 1 H at 1.09 Å, 2 O at 1.26 Å
C ×4 at 0.9733 0.1147 0.6080; neighbours 1 H at 1.09 Å, 2 O at 1.26 Å
C ×4 at 0.8019 0.4254 0.5877; neighbours 1 H at 1.09 Å, 2 O at 1.26 Å
C ×4 at 0.2984 0.1397 0.1921; neighbours 2 N at 1.31 Å, 1 S at 1.74 Å
S ×4 at 0.3047 0.1023 0.3300; neighbours 1 H at 1.34 Å, 1 C at 1.74 Å
N ×4 at 0.2354 0.2140 0.1629; neighbours 2 H at 1.01 Å, 1 C at 1.32 Å
N ×4 at 0.3582 0.0906 0.1182; neighbours 2 H at 1.01 Å, 1 C at 1.31 Å
Cl ×4 at 0.9413 0.1395 0.3323; neighbours 2 Mo at 2.50 Å
Cl ×4 at 0.8115 0.3717 0.3172; neighbours 2 Mo at 2.49 Å
Cl ×4 at 0.6175 0.1715 0.3075; neighbours 2 Mo at 2.49 Å
Cl ×4 at 0.4774 0.4011 0.3579; neighbours 1 Mo at 2.39 Å
Cl ×4 at 0.7389 0.9499 0.3743; neighbours 1 Mo at 2.35 Å
Cl ×4 at 0.1414 0.3307 0.3951; neighbours 1 Mo at 2.42 Å
O ×4 at 0.7776 0.2290 0.4849; neighbours 3 Mo at 1.91–1.98 Å
O ×4 at 0.5289 0.2395 0.5429; neighbours 1 C at 1.26 Å, 1 Mo at 2.08 Å
O ×4 at 0.6142 0.0961 0.5545; neighbours 1 C at 1.27 Å, 1 Mo at 2.05 Å
O ×4 at 0.8853 0.0678 0.5687; neighbours 1 C at 1.26 Å, 1 Mo at 2.05 Å
O ×4 at 0.0092 0.1940 0.5775; neighbours 1 C at 1.26 Å, 1 Mo at 2.09 Å
O ×4 at 0.9024 0.3887 0.5619; neighbours 1 C at 1.26 Å, 1 Mo at 2.07 Å
O ×4 at 0.6969 0.4070 0.5489; neighbours 1 C at 1.26 Å, 1 Mo at 2.07 Å
Volume 472.5 Å³ per formula unit, formation energy -0.845 eV/atom

URu4B4
Space group I4_1/acd (No. 142), 72 atoms in the conventional cell, origin choice 2
Cell: a = 7.437 Å, c = 14.976 Å
U ×8 at 0.5000 0.7500 0.1250; neighbours 12 Ru at 2.89–3.21 Å, 12 B at 2.95–3.18 Å
B ×32 at 0.3311 0.8933 0.9570; neighbours 1 B at 1.76 Å, 5 Ru at 2.13–2.25 Å, 3 U at 2.95–3.18 Å
Ru ×32 at 0.3859 0.1005 0.0632; neighbours 5 B at 2.13–2.25 Å, 6 Ru at 2.71–3.10 Å, 3 U at 2.89–3.21 Å
Volume 103.5 Å³ per formula unit, formation energy -0.436 eV/atom

CsRbMg14O15
Space group Pm (No. 6), 31 atoms in the conventional cell
Cell: a = 8.332 Å, b = 3.860 Å, c = 12.934 Å, β = 97.98 °
Cs ×1 at 0.4152 0.0000 0.9391; neighbours 9 O at 2.92–3.85 Å
Rb ×1 at 0.9189 0.0000 0.9449; neighbours 5 O at 2.65–3.42 Å
Mg ×1 at 0.0109 0.0000 0.4659; neighbours 5 O at 1.93–2.18 Å
Mg ×1 at 0.5079 0.0000 0.4535; neighbours 5 O at 1.90–2.18 Å
Mg ×1 at 0.6665 0.5000 0.1140; neighbours 4 O at 1.88–2.31 Å
Mg ×1 at 0.2063 0.5000 0.0675; neighbours 4 O at 1.95–2.06 Å
Mg ×1 at 0.7610 0.5000 0.4611; neighbours 5 O at 2.01–2.15 Å
Mg ×1 at 0.2595 0.5000 0.4612; neighbours 5 O at 2.00–2.13 Å
Mg ×1 at 0.1091 0.5000 0.7700; neighbours 4 O at 1.86–2.27 Å
Mg ×1 at 0.5456 0.5000 0.6453; neighbours 3 O at 1.88–1.93 Å
Mg ×1 at 0.9819 0.5000 0.3052; neighbours 5 O at 1.93–2.14 Å
Mg ×1 at 0.4578 0.5000 0.2613; neighbours 5 O at 1.94–2.24 Å
Mg ×1 at 0.8402 0.0000 0.6591; neighbours 4 O at 1.91–2.09 Å
Mg ×1 at 0.2637 0.0000 0.6539; neighbours 4 O at 1.89–2.07 Å
Mg ×1 at 0.7258 0.0000 0.2630; neighbours 5 O at 1.97–2.17 Å
Mg ×1 at 0.2075 0.0000 0.2544; neighbours 5 O at 1.90–2.29 Å
O ×1 at 0.0664 0.0000 0.7107; neighbours 4 Mg at 1.89–2.09 Å, 1 Rb at 3.42 Å, 1 Cs at 3.85 Å
O ×1 at 0.9777 0.0000 0.3110; neighbours 5 Mg at 1.93–2.14 Å
O ×1 at 0.4820 0.0000 0.3049; neighbours 5 Mg at 1.90–2.29 Å
O ×1 at 0.7691 0.5000 0.6950; neighbours 3 Mg at 1.88–2.09 Å
O ×1 at 0.3385 0.5000 0.6937; neighbours 4 Mg at 1.92–2.27 Å, 2 Cs at 3.69 Å
O ×1 at 0.7285 0.5000 0.2936; neighbours 6 Mg at 1.97–2.31 Å
O ×1 at 0.2272 0.5000 0.3049; neighbours 5 Mg at 2.00–2.08 Å
O ×1 at 0.1421 0.5000 0.9149; neighbours 2 Mg at 1.86–1.97 Å, 2 Rb at 2.74 Å, 2 Cs at 2.97 Å
O ×1 at 0.4400 0.5000 0.1100; neighbours 3 Mg at 1.88–1.95 Å, 2 Cs at 2.92 Å
O ×1 at 0.0122 0.5000 0.4721; neighbours 5 Mg at 1.93–2.14 Å
O ×1 at 0.5175 0.5000 0.4949; neighbours 5 Mg at 1.93–2.13 Å
O ×1 at 0.7262 0.0000 0.1085; neighbours 3 Mg at 2.00 Å, 1 Rb at 2.83 Å, 1 Cs at 3.15 Å
O ×1 at 0.1526 0.0000 0.1065; neighbours 3 Mg at 1.90–2.06 Å, 1 Rb at 2.65 Å, 1 Cs at 3.28 Å
O ×1 at 0.7679 0.0000 0.5045; neighbours 5 Mg at 2.01–2.18 Å
O ×1 at 0.2740 0.0000 0.5053; neighbours 5 Mg at 1.94–2.18 Å
Volume 412.0 Å³ per formula unit, formation energy -2.634 eV/atom

Co2YO4
Space group Imma (No. 74), 28 atoms in the conventional cell
Cell: a = 6.052 Å, b = 6.431 Å, c = 8.541 Å
Y ×4 at 0.5000 0.0000 0.0000; neighbours 6 O at 2.21–2.24 Å
Co ×4 at 0.0000 0.2500 0.1269; neighbours 4 O at 1.89 Å
Co ×4 at 0.2500 0.7500 0.2500; neighbours 6 O at 2.07–2.19 Å
O ×8 at 0.0000 0.0051 0.7625; neighbours 3 Co at 1.89–2.19 Å, 1 Y at 2.24 Å
O ×8 at 0.7502 0.7500 0.0078; neighbours 2 Co at 1.90–2.07 Å, 2 Y at 2.21 Å
Volume 83.1 Å³ per formula unit, formation energy -2.052 eV/atom

Pd5CdAs
Space group P4/mmm (No. 123), 7 atoms in the conventional cell
Cell: a = 3.969 Å, c = 6.957 Å
Cd ×1 at 0.0000 0.0000 0.0000; neighbours 12 Pd at 2.81–2.82 Å
As ×1 at 0.5000 0.5000 0.5000; neighbours 8 Pd at 2.47 Å
Pd ×4 at 0.5000 0.0000 0.2889; neighbours 2 As at 2.47 Å, 7 Pd at 2.81–2.94 Å, 2 Cd at 2.82 Å
Pd ×1 at 0.5000 0.5000 0.0000; neighbours 4 Cd at 2.81 Å, 8 Pd at 2.82 Å
Volume 109.6 Å³ per formula unit, formation energy -0.439 eV/atom

BaPd2Sb2
Space group P4/nmm (No. 129), 10 atoms in the conventional cell, origin choice 2
Cell: a = 4.716 Å, c = 10.599 Å
Ba ×2 at 0.7500 0.7500 0.2451; neighbours 9 Pd at 3.51–4.01 Å, 9 Sb at 3.58–3.90 Å, 4 Ba at 4.72 Å
Sb ×2 at 0.7500 0.2500 0.5000; neighbours 4 Pd at 2.70 Å, 4 Sb at 3.33 Å, 4 Ba at 3.59 Å
Sb ×2 at 0.7500 0.7500 0.8768; neighbours 5 Pd at 2.68 Å, 5 Ba at 3.58–3.90 Å
Pd ×2 at 0.7500 0.2500 0.0000; neighbours 4 Sb at 2.70 Å, 4 Pd at 3.33 Å, 4 Ba at 3.51 Å
Pd ×2 at 0.7500 0.7500 0.6236; neighbours 5 Sb at 2.68 Å, 5 Ba at 3.61–4.01 Å
Volume 117.9 Å³ per formula unit, formation energy -0.900 eV/atom